Isostructural MgGRh2, G = Sm, Ho, Er, Tm and Yb, Fm-3m (No. 225) (calculated, machine-learned potential, ±0.05 eV/atom)

{"compound": "MgSmRh2", "a (Å)": "6.556", "G–Rh distance (Å)": "2.84", "formation energy (eV/atom)": "-0.600"}
{"compound": "MgHoRh2", "a (Å)": "6.472", "G–Rh distance (Å)": "2.80", "formation energy (eV/atom)": "-0.707"}
{"compound": "MgErRh2", "a (Å)": "6.457", "G–Rh distance (Å)": "2.80", "formation energy (eV/atom)": "-0.720"}
{"compound": "MgTmRh2", "a (Å)": "6.443", "G–Rh distance (Å)": "2.79", "formation energy (eV/atom)": "-0.728"}
{"compound": "MgYbRh2", "a (Å)": "6.431", "G–Rh distance (Å)": "2.78", "formation energy (eV/atom)": "-0.559"}

* * *

Isostructural MgL2S4, L = Pm, Eu, Tb, Ho, Tm and Lu, Fd-3m (No. 227) (±0.03 eV/atom)

compound  a (Å)   L–S distance (Å)  formation energy from the elements (eV/atom)
MgPm2S4   11.291  2.79              -2.147
MgEu2S4   11.210  2.76              -1.865
MgTb2S4   11.115  2.74              -2.159
MgHo2S4   11.050  2.71              -2.187
MgTm2S4   10.984  2.69              -2.188
MgLu2S4   10.909  2.67              -2.187